# Crystal structures (computed, machine-learned potential, ±1.2 kcal/mol per atom)

Na3Sr7Ti7Ta3O30
Space group P1 (No. 1), 50 atoms in the conventional cell
Cell: a = 3.919 Å, b = 7.821 Å, c = 19.449 Å, α = 90.07 °, β = 90.00 °, γ = 90.02 °
Na ×1 at 0.9859 0.5139 0.0068
Na ×1 at 0.0076 0.4922 0.7918
Na ×1 at 0.0096 0.0344 0.7964
Sr ×1 at 0.9946 0.0039 0.0056
Sr ×1 at 0.9903 0.5032 0.1975
Sr ×1 at 0.0011 0.5031 0.3983
Sr ×1 at 0.9908 0.0079 0.1993
Sr ×1 at 0.0008 0.0055 0.3978
Sr ×1 at 0.0078 0.4979 0.5966
Sr ×1 at 0.0069 0.0069 0.5966
Ta ×1 at 0.5018 0.7533 0.7023
Ta ×1 at 0.4987 0.2591 0.8983
Ta ×1 at 0.4978 0.7514 0.9001
Ti ×1 at 0.4832 0.2624 0.0973
Ti ×1 at 0.4863 0.7556 0.2980
Ti ×1 at 0.4906 0.2589 0.2975
Ti ×1 at 0.4793 0.7585 0.1004
Ti ×1 at 0.5095 0.2551 0.4979
Ti ×1 at 0.5290 0.2568 0.6983
Ti ×1 at 0.5124 0.7572 0.4971
O ×1 at 0.0052 0.2440 0.1020
O ×1 at 0.9983 0.2378 0.9021
O ×1 at 0.9995 0.7485 0.9026
O ×1 at 0.5050 0.2547 0.2009
O ×1 at 0.5047 0.4961 0.0967
O ×1 at 0.5029 0.7777 0.0007
O ×1 at 0.5038 0.9945 0.1082
O ×1 at 0.5000 0.2139 0.0009
O ×1 at 0.5065 0.4962 0.3024
O ×1 at 0.5065 0.7353 0.2012
O ×1 at 0.4953 0.2283 0.6001
O ×1 at 0.4983 0.4954 0.5041
O ×1 at 0.5024 0.7416 0.4006
O ×1 at 0.5058 0.9955 0.2998
O ×1 at 0.5011 0.2485 0.4009
O ×1 at 0.4964 0.4966 0.6875
O ×1 at 0.4977 0.7642 0.6007
O ×1 at 0.4990 0.4978 0.9166
O ×1 at 0.4993 0.7047 0.8009
O ×1 at 0.4941 0.9968 0.7095
O ×1 at 0.4946 0.2794 0.8006
O ×1 at 0.4976 0.9954 0.4963
O ×1 at 0.4991 0.9963 0.8893
O ×1 at 0.0052 0.2460 0.3009
O ×1 at 0.9974 0.2463 0.5004
O ×1 at 0.0065 0.7488 0.1017
O ×1 at 0.9908 0.2468 0.6980
O ×1 at 0.0066 0.7467 0.3009
O ×1 at 0.9976 0.7450 0.5009
O ×1 at 0.9989 0.7441 0.6984
Volume 596.1 Å³ per formula unit, formation energy -3798 kcal/mol

---

Na2Tl
Space group C222_1 (No. 20), 48 atoms in the conventional cell
Cell: a = 8.785 Å, b = 13.700 Å, c = 11.474 Å
Na ×4 at 0.5000 0.4329 0.2500
Na ×4 at 0.5928 0.0000 0.5000
Na ×8 at 0.6974 0.2027 0.6706
Na ×8 at 0.2776 0.8778 0.4582
Na ×8 at 0.4117 0.6359 0.4176
Tl ×8 at 0.5470 0.2159 0.3830
Tl ×8 at 0.6794 0.9509 0.7766
Volume 86.3 Å³ per formula unit, formation energy -9 kcal/mol

---

Rb2AgSbS4
Space group P2_1/c (No. 14), 32 atoms in the conventional cell
Cell: a = 8.128 Å, b = 10.787 Å, c = 12.910 Å, β = 127.16 °
Rb ×4 at 0.8877 0.9900 0.2628
Rb ×4 at 0.3653 0.7268 0.0063
Ag ×4 at 0.6546 0.0300 0.7804
Sb ×4 at 0.8201 0.7272 0.4616
S ×4 at 0.1475 0.7293 0.6613
S ×4 at 0.6867 0.9259 0.4430
S ×4 at 0.3876 0.4283 0.5492
S ×4 at 0.8384 0.6867 0.2914
Volume 225.5 Å³ per formula unit, formation energy -146 kcal/mol

---

BaSrTbWO6
Space group P-1 (No. 2), 20 atoms in the conventional cell
Cell: a = 5.881 Å, b = 5.898 Å, c = 8.292 Å, α = 89.86 °, β = 89.96 °, γ = 89.46 °
Ba ×2 at 0.5133 0.5048 0.7504
Sr ×2 at 0.0191 0.9999 0.7488
Tb ×1 at 0.5000 0.0000 0.0000
Tb ×1 at 0.0000 0.5000 0.5000
W ×1 at 0.0000 0.5000 0.0000
W ×1 at 0.5000 0.0000 0.5000
O ×2 at 0.2062 0.2403 0.0414
O ×2 at 0.7142 0.2550 0.4866
O ×2 at 0.7447 0.2864 0.0182
O ×2 at 0.2387 0.2044 0.4585
O ×2 at 0.0211 0.4365 0.7673
O ×2 at 0.4625 0.0466 0.7328
Volume 143.8 Å³ per formula unit, formation energy -714 kcal/mol

---

Cs2NaBiCl6
Space group Fm-3m (No. 225), 40 atoms in the conventional cell
Cell: a = 10.734 Å
Cs ×8 at 0.7500 0.7500 0.7500
Na ×4 at 0.5000 0.5000 0.5000
Bi ×4 at 0.0000 0.5000 0.5000
Cl ×24 at 0.2493 0.0000 0.0000
Volume 309.2 Å³ per formula unit, formation energy -420 kcal/mol
Same arrangement of atoms: Ba2YNbO6, Eu2DyMnO6, Rb2CuTmCl6, Cs2LiTaCl6

---

CaCo2O4
Space group Pnma (No. 62), 28 atoms in the conventional cell
Cell: a = 8.752 Å, b = 2.893 Å, c = 10.239 Å
Ca ×4 at 0.7616 0.2500 0.1639
Co ×4 at 0.9438 0.2500 0.3884
Co ×4 at 0.9157 0.2500 0.9024
O ×4 at 0.6976 0.2500 0.8448
O ×4 at 0.6141 0.2500 0.5236
O ×4 at 0.5317 0.2500 0.2878
O ×4 at 0.9194 0.2500 0.5719
Volume 64.8 Å³ per formula unit, formation energy -309 kcal/mol